Crystal structures (calculated, ±1.2 kcal/mol per atom)

PrRhSn
Space group P-62m (No. 189), 9 atoms in the conventional cell
Cell: a = 7.422 Å, c = 4.084 Å
Pr ×3; neighbours 5 Rh at 3.03–3.08 Å, 6 Sn at 3.23–3.37 Å, 6 Pr at 3.87–4.08 Å
Sn ×3; neighbours 4 Rh at 2.75–2.84 Å, 2 Sn at 3.20 Å, 6 Pr at 3.23–3.37 Å
Rh ×2; neighbours 3 Sn at 2.84 Å, 6 Pr at 3.03 Å
Rh ×1; neighbours 6 Sn at 2.75 Å, 3 Pr at 3.08 Å
Volume 64.9 Å³ per formula unit, formation energy -67 kcal/mol

LiCrPO4
Space group Pna2_1 (No. 33), 28 atoms in the conventional cell
Cell: a = 9.605 Å, b = 4.967 Å, c = 7.158 Å
Li ×4; neighbours 4 O at 1.91–1.99 Å
Cr ×4; neighbours 4 O at 2.01–2.09 Å
P ×4; neighbours 4 O at 1.53 Å
O ×4; neighbours 1 P at 1.54 Å, 1 Li at 1.98 Å, 1 Cr at 2.01 Å
O ×4; neighbours 1 P at 1.55 Å, 1 Li at 1.95 Å, 1 Cr at 2.04 Å
O ×4; neighbours 1 P at 1.54 Å, 1 Li at 1.91 Å, 1 Cr at 2.09 Å
O ×4; neighbours 1 P at 1.53 Å, 1 Li at 1.99 Å, 1 Cr at 2.09 Å
Volume 85.4 Å³ per formula unit, formation energy -383 kcal/mol

ZnCoN2
Space group Pna2_1 (No. 33), 16 atoms in the conventional cell
Cell: a = 5.419 Å, b = 6.288 Å, c = 5.095 Å
Zn ×4; neighbours 4 N at 2.02 Å
Co ×4; neighbours 4 N at 1.81–1.83 Å
N ×4; neighbours 2 Co at 1.82 Å, 2 Zn at 2.02 Å
N ×4; neighbours 2 Co at 1.81 Å, 2 Zn at 2.03 Å
Volume 43.4 Å³ per formula unit, formation energy 32 kcal/mol